## Crystal structure (calculated, machine-learned potential, ±1.2 kcal/mol per atom)

PrRu2Ge2
Space group I4/mmm (No. 139), 10 atoms in the conventional cell
Cell: a = 4.260 Å, c = 9.910 Å
Pr ×2 at 0.0000 0.0000 0.0000
Ge ×4 at 0.0000 0.0000 0.3670
Ru ×4 at 0.5000 0.0000 0.2500
Volume 89.9 Å³ per formula unit, formation energy -84 kcal/mol

* * *

## Crystal structures (±0.05 eV/atom)

### Ba2PrRuO6
Space group P2_1/c (No. 14), 20 atoms in the conventional cell
Cell: a = 5.996 Å, b = 5.959 Å, c = 10.334 Å, β = 125.35 °
Ba ×4 at 0.2520 0.5008 0.7509; neighbours 12 O at 2.78–3.22 Å
Pr ×2 at 0.0000 0.5000 0.0000; neighbours 6 O at 2.29 Å
Ru ×2 at 0.5000 0.5000 0.5000; neighbours 6 O at 1.95 Å
O ×4 at 0.2919 0.7669 0.0195; neighbours 1 Ru at 1.95 Å, 1 Pr at 2.29 Å, 4 Ba at 2.85–3.14 Å
O ×4 at 0.2884 0.2295 0.0195; neighbours 1 Ru at 1.95 Å, 1 Pr at 2.29 Å, 4 Ba at 2.87–3.11 Å
O ×4 at 0.2321 0.9997 0.7700; neighbours 1 Ru at 1.95 Å, 1 Pr at 2.29 Å, 4 Ba at 2.78–3.22 Å
Volume 150.6 Å³ per formula unit, formation energy -2.652 eV/atom

### Er5Ru2
Space group C2/c (No. 15), 28 atoms in the conventional cell
Cell: a = 15.444 Å, b = 6.206 Å, c = 7.194 Å, β = 97.10 °
Er ×8 at 0.5921 0.3838 0.9173; neighbours 4 Ru at 2.71–3.86 Å, 12 Er at 3.39–3.98 Å
Er ×8 at 0.7183 0.9215 0.8163; neighbours 3 Ru at 2.79–2.97 Å, 11 Er at 3.35–3.98 Å
Er ×4 at 0.5000 0.9158 0.7500; neighbours 4 Ru at 2.84–2.88 Å, 10 Er at 3.35–3.75 Å
Ru ×8 at 0.6102 0.2098 0.5781; neighbours 9 Er at 2.71–3.86 Å
Volume 171.1 Å³ per formula unit, formation energy -0.342 eV/atom

### SmTm3
Space group Pm-3m (No. 221), 4 atoms in the conventional cell
Cell: a = 4.946 Å
Sm ×1 at 0.0000 0.0000 0.0000; neighbours 12 Tm at 3.50 Å, 6 Sm at 4.95 Å
Tm ×3 at 0.0000 0.5000 0.5000; neighbours 8 Tm at 3.50 Å, 4 Sm at 3.50 Å
Volume 121.0 Å³ per formula unit, formation energy 0.030 eV/atom
Same arrangement of atoms: ThBi3, TbRu3, Mg3Y, PmTl3

### Li3Ni2V2O8
Space group C2 (No. 5), 30 atoms in the conventional cell
Cell: a = 10.033 Å, b = 5.881 Å, c = 5.811 Å, β = 125.23 °
Li ×4 at 0.7509 0.7515 0.4888; neighbours 6 O at 2.03–2.21 Å
Li ×2 at 0.5000 0.0249 0.5000; neighbours 6 O at 2.02–2.26 Å
V ×2 at 0.5000 0.4612 0.0000; neighbours 6 O at 1.86–2.18 Å
V ×2 at 0.5000 0.5387 0.5000; neighbours 6 O at 1.77–2.11 Å
Ni ×4 at 0.7477 0.2468 0.9986; neighbours 6 O at 2.03–2.09 Å
O ×4 at 0.2250 0.0011 0.2179; neighbours 1 V at 1.86 Å, 2 Ni at 2.04–2.06 Å, 3 Li at 2.06–2.26 Å
O ×4 at 0.7797 0.9919 0.2710; neighbours 1 V at 1.83 Å, 2 Li at 2.03–2.21 Å, 2 Ni at 2.03–2.07 Å
O ×4 at 0.5021 0.2711 0.2601; neighbours 2 V at 1.87–2.11 Å, 2 Li at 2.02 Å, 1 Ni at 2.05 Å
O ×4 at 0.5019 0.7255 0.2642; neighbours 2 V at 1.77–2.18 Å, 2 Li at 2.05–2.24 Å, 1 Ni at 2.09 Å
Volume 140.1 Å³ per formula unit, formation energy -2.083 eV/atom

### IrBi2
Space group P2_1/c (No. 14), 12 atoms in the conventional cell
Cell: a = 6.865 Å, b = 6.772 Å, c = 6.936 Å, β = 115.97 °
Bi ×4 at 0.8453 0.6395 0.6766; neighbours 3 Ir at 2.68–2.70 Å, 3 Bi at 3.01–3.56 Å
Bi ×4 at 0.6457 0.3607 0.8773; neighbours 3 Ir at 2.74–2.76 Å, 4 Bi at 3.01–3.67 Å
Ir ×4 at 0.7727 0.0015 0.7899; neighbours 6 Bi at 2.68–2.76 Å, 1 Ir at 3.20 Å
Volume 72.5 Å³ per formula unit, formation energy -0.017 eV/atom

### MgCu6PbO8
Space group Fm-3m (No. 225), 64 atoms in the conventional cell
Cell: a = 9.244 Å
Mg ×4 at 0.0000 0.5000 0.0000
Cu ×24 at 0.7500 0.5000 0.7500; neighbours 4 O at 1.93 Å
Pb ×4 at 0.5000 0.5000 0.0000; neighbours 8 O at 2.27 Å
O ×32 at 0.6418 0.3582 0.1418; neighbours 3 Cu at 1.93 Å, 1 Pb at 2.27 Å
Volume 197.5 Å³ per formula unit, formation energy -0.717 eV/atom
Same arrangement of atoms: BaCu6InO8, NaMgCu6O8

* * *

## Crystal structure

Pr2RuGe2
Space group C2/m (No. 12), 20 atoms in the conventional cell
Cell: a = 11.062 Å, b = 4.331 Å, c = 10.530 Å, β = 119.47 °
Pr ×4 at 0.0025 0.0000 0.6747; neighbours 7 Ge at 3.01–3.45 Å, 4 Ru at 3.13–3.32 Å, 7 Pr at 3.65–4.33 Å
Pr ×4 at 0.3130 0.5000 0.8919; neighbours 6 Ge at 2.97–3.33 Å, 2 Ru at 3.43 Å, 9 Pr at 3.61–4.33 Å
Ge ×4 at 0.1533 0.5000 0.5677; neighbours 3 Ru at 2.46–2.49 Å, 6 Pr at 2.97–3.45 Å
Ge ×4 at 0.0036 0.5000 0.8738; neighbours 1 Ru at 2.61 Å, 1 Ge at 2.70 Å, 7 Pr at 3.01–3.33 Å
Ru ×4 at 0.7248 0.0000 0.3773; neighbours 4 Ge at 2.46–2.61 Å, 6 Pr at 3.13–3.43 Å, 2 Ru at 3.20 Å
Volume 109.8 Å³ per formula unit, formation energy -0.820 eV/atom